## Crystal structure (computed, machine-learned potential, ±3 kJ/mol per atom)

HgAl2Se4
Space group I-4 (No. 82), 14 atoms in the conventional cell
Cell: a = 5.695 Å, c = 10.747 Å
Al ×2 at 0.0000 0.5000 0.2500
Al ×2 at 0.5000 0.5000 0.5000
Hg ×2 at 0.5000 0.5000 0.0000
Se ×8 at 0.7623 0.2241 0.1391
Volume 174.3 Å³ per formula unit, formation energy -588 kJ/mol
Same arrangement of atoms: MgIn2Te4, Ag2HgI4, ZnAl2S4, MnIn2Te4